Relaxed crystal structures (calculated, from a machine-learned potential, ±0.03 eV per atom)

Ca3MgC4O12
Space group P-1 (No. 2), 20 atoms in the conventional cell
Cell: a = 4.878 Å, b = 6.147 Å, c = 7.910 Å, α = 106.89 °, β = 90.14 °, γ = 90.00 °
Ca ×1 at 0.0000 0.0000 0.5000
Ca ×1 at 0.5000 0.5000 0.0000
Ca ×1 at 0.5000 0.5000 0.5000
Mg ×1 at 0.0000 0.0000 0.0000
C ×2 at 0.9988 0.5122 0.7582
C ×2 at 0.5016 0.0025 0.2349
O ×2 at 0.2380 0.9962 0.2250
O ×2 at 0.7377 0.4982 0.7499
O ×2 at 0.1420 0.3760 0.6367
O ×2 at 0.6498 0.8843 0.1075
O ×2 at 0.3834 0.8754 0.6228
O ×2 at 0.8824 0.3421 0.1129
Volume 226.9 Å³ per formula unit, formation energy -49.38 eV per formula unit

CaMg15C16O48
Space group R-3 (No. 148), 240 atoms in the conventional cell
Cell: a = 9.273 Å, c = 30.073 Å
Ca ×3 at 0.0000 0.0000 0.0000
Mg ×6 at 0.3333 0.6667 0.9160
Mg ×18 at 0.9967 0.4970 0.7515
Mg ×9 at 0.6667 0.8333 0.8333
Mg ×9 at 0.5000 0.5000 0.0000
Mg ×3 at 0.6667 0.3333 0.8333
C ×6 at 0.6667 0.3333 0.7086
C ×18 at 0.0003 0.5006 0.8747
C ×18 at 0.1614 0.8336 0.7102
C ×6 at 0.0000 0.0000 0.8737
O ×18 at 0.3604 0.4982 0.8753
O ×18 at 0.0315 0.3351 0.7079
O ×18 at 0.5381 0.8438 0.7139
O ×18 at 0.8626 0.0019 0.8736
O ×18 at 0.5282 0.3330 0.7088
O ×18 at 0.8612 0.4994 0.8746
O ×18 at 0.3622 0.9993 0.8742
O ×18 at 0.0258 0.8380 0.7083
Volume 746.6 Å³ per formula unit, formation energy -186.88 eV per formula unit

CaMg6CO8
Space group Amm2 (No. 38), 32 atoms in the conventional cell
Cell: a = 9.026 Å, b = 5.986 Å, c = 5.973 Å
Ca ×2 at 0.0000 0.5000 0.5048
Mg ×2 at 0.0000 0.5000 0.0056
Mg ×2 at 0.5000 0.5000 0.0139
Mg ×8 at 0.2526 0.7495 0.7547
C ×2 at 0.5000 0.5000 0.5498
O ×4 at 0.2456 0.5000 0.5034
O ×4 at 0.2633 0.5000 0.0067
O ×4 at 0.0000 0.7494 0.7554
O ×4 at 0.5000 0.6831 0.6877
Volume 161.4 Å³ per formula unit, formation energy -40.67 eV per formula unit

Ca3MgC4O12
Space group P-1 (No. 2), 20 atoms in the conventional cell
Cell: a = 4.856 Å, b = 6.132 Å, c = 8.480 Å, α = 75.69 °, β = 89.12 °, γ = 67.30 °
Ca ×2 at 0.2313 0.4955 0.7632
Ca ×1 at 0.5000 0.0000 0.5000
Mg ×1 at 0.0000 0.0000 0.0000
C ×2 at 0.6158 0.7567 0.8834
C ×2 at 0.1288 0.7641 0.3672
O ×2 at 0.0054 0.7500 0.5024
O ×2 at 0.4455 0.7702 0.0004
O ×2 at 0.5385 0.7239 0.7502
O ×2 at 0.9798 0.7933 0.2342
O ×2 at 0.6025 0.2489 0.6341
O ×2 at 0.1245 0.2376 0.0971
Volume 224.8 Å³ per formula unit, formation energy -49.50 eV per formula unit

CaMg3C4O12
Space group P-1 (No. 2), 20 atoms in the conventional cell
Cell: a = 4.694 Å, b = 5.794 Å, c = 7.537 Å, α = 105.70 °, β = 90.44 °, γ = 90.18 °
Ca ×1 at 0.0000 0.0000 0.0000
Mg ×1 at 0.0000 0.0000 0.5000
Mg ×1 at 0.5000 0.5000 0.0000
Mg ×1 at 0.5000 0.5000 0.5000
C ×2 at 0.0069 0.4909 0.7447
C ×2 at 0.4930 0.9936 0.2623
O ×2 at 0.2221 0.9928 0.2735
O ×2 at 0.7337 0.5092 0.7475
O ×2 at 0.1354 0.3580 0.6044
O ×2 at 0.6117 0.8511 0.1226
O ×2 at 0.3555 0.8608 0.6140
O ×2 at 0.8476 0.3899 0.1160
Volume 197.3 Å³ per formula unit, formation energy -47.35 eV per formula unit

Ca2MgC3O9
Space group C2/c (No. 15), 60 atoms in the conventional cell
Cell: a = 11.197 Å, b = 4.826 Å, c = 12.351 Å, β = 101.02 °
Ca ×8 at 0.8318 0.5276 0.6585
Mg ×4 at 0.0000 0.0000 0.0000
C ×8 at 0.1620 0.5065 0.5796
C ×4 at 0.0000 0.9806 0.2500
O ×8 at 0.7759 0.5986 0.8297
O ×8 at 0.1168 0.6719 0.5014
O ×8 at 0.9768 0.1161 0.1587
O ×4 at 0.0000 0.2836 0.7500
O ×8 at 0.8489 0.7567 0.4359
Volume 163.8 Å³ per formula unit, formation energy -36.93 eV per formula unit

---

Crystal structures of CaH2C2O4 (±1.4 kcal/mol)

1) P4_32_12, 104.3 Å³ per formula unit, energy above the lowest 1.2 kcal/mol; a = 6.794 Å, c = 9.040 Å
   Ca: 8 O at 2.31–2.88 Å
   H: 1 C at 1.10 Å
   C: 1 H at 1.10 Å, 2 O at 1.25 Å
   O: 1 C at 1.25 Å, 2 Ca at 2.31–2.88 Å
2) Pbca, 104.2 Å³ per formula unit, energy above the lowest 0.0 kcal/mol; a = 6.227 Å, b = 13.075 Å, c = 10.242 Å
   Ca: 7 O at 2.32–2.53 Å
   H: 1 C at 1.10 Å
   C: 1 H at 1.10 Å, 2 O at 1.25–1.27 Å
   O: 1 C at 1.25–1.27 Å, 1 to 2 Ca at 2.32–2.53 Å
3) P4_12_12, 104.3 Å³ per formula unit, energy above the lowest 1.2 kcal/mol; a = 6.794 Å, c = 9.041 Å
   Ca: 8 O at 2.31–2.88 Å
   H: 1 C at 1.10 Å
   C: 1 H at 1.10 Å, 2 O at 1.25 Å
   O: 1 C at 1.25 Å, 2 Ca at 2.31–2.88 Å